# Crystal structures (calculated, from a machine-learned potential, ±0.05 eV/atom)

MnH11C5NO6
Space group Pna2_1 (No. 33), 96 atoms in the conventional cell
Cell: a = 8.922 Å, b = 8.181 Å, c = 11.871 Å
Mn ×4 at 0.0358 0.9971 0.9996; neighbours 6 O at 2.17–2.21 Å
H ×4 at 0.1722 0.7086 0.5368; neighbours 1 C at 1.10 Å
H ×4 at 0.1654 0.3699 0.1944; neighbours 1 C at 1.09 Å
H ×4 at 0.6600 0.0061 0.6936; neighbours 1 N at 1.04 Å
H ×4 at 0.3943 0.1513 0.2780; neighbours 1 N at 1.03 Å
H ×4 at 0.5173 0.8194 0.2866; neighbours 1 C at 1.08 Å
H ×4 at 0.7427 0.9306 0.1989; neighbours 1 C at 1.09 Å
H ×4 at 0.0200 0.9344 0.2564; neighbours 1 C at 1.10 Å
H ×4 at 0.5901 0.9720 0.1097; neighbours 1 C at 1.09 Å
H ×4 at 0.9230 0.4877 0.8673; neighbours 1 C at 1.09 Å
H ×4 at 0.7662 0.7714 0.9519; neighbours 1 C at 1.10 Å
H ×4 at 0.3117 0.9838 0.3326; neighbours 1 N at 1.04 Å
C ×4 at 0.9904 0.0643 0.2498; neighbours 1 H at 1.10 Å, 2 O at 1.25 Å
C ×4 at 0.3150 0.7838 0.0279; neighbours 1 H at 1.10 Å, 2 O at 1.25–1.26 Å
C ×4 at 0.4650 0.0496 0.7851; neighbours 2 H at 1.08 Å, 1 N at 1.49 Å, 1 C at 1.51 Å
C ×4 at 0.6395 0.0002 0.1913; neighbours 3 H at 1.09 Å, 1 C at 1.51 Å
C ×4 at 0.7667 0.2277 0.9696; neighbours 1 H at 1.10 Å, 2 O at 1.25–1.27 Å
N ×4 at 0.1154 0.5261 0.7710; neighbours 3 H at 1.03 Å, 1 C at 1.49 Å
O ×4 at 0.2496 0.4095 0.5664; neighbours 1 C at 1.26 Å, 1 Mn at 2.19 Å
O ×4 at 0.9983 0.1310 0.1552; neighbours 1 C at 1.25 Å, 1 Mn at 2.17 Å
O ×4 at 0.6794 0.5930 0.4363; neighbours 1 C at 1.27 Å, 1 Mn at 2.21 Å
O ×4 at 0.0493 0.8632 0.8389; neighbours 1 C at 1.26 Å, 1 Mn at 2.20 Å
O ×4 at 0.8495 0.7914 0.4305; neighbours 1 C at 1.25 Å, 1 Mn at 2.17 Å
O ×4 at 0.0710 0.2195 0.5698; neighbours 1 C at 1.25 Å, 1 Mn at 2.18 Å
Volume 216.6 Å³ per formula unit, formation energy −0.795 eV/atom

MgZn4V8O16
Space group P1 (No. 1), 29 atoms in the conventional cell
Cell: a = 2.987 Å, b = 9.963 Å, c = 10.260 Å, α = 82.64 °, β = 84.86 °, γ = 82.37 °
Mg ×1 at 0.8620 0.9824 0.8147; neighbours 6 O at 2.03–2.23 Å
V ×1 at 0.7777 0.3681 0.4301; neighbours 6 O at 1.99–2.13 Å, 1 V at 2.79 Å
V ×1 at 0.7375 0.1698 0.9719; neighbours 6 O at 1.97–2.35 Å, 1 V at 2.70 Å
V ×1 at 0.0375 0.6262 0.9115; neighbours 5 O at 1.87–2.12 Å
V ×1 at 0.8837 0.1078 0.5700; neighbours 6 O at 2.03–2.35 Å, 1 V at 2.79 Å
V ×1 at 0.1832 0.5957 0.5476; neighbours 6 O at 2.00–2.11 Å
V ×1 at 0.6099 0.4048 0.0826; neighbours 6 O at 1.98–2.07 Å, 1 V at 2.70 Å
V ×1 at 0.2848 0.8922 0.0726; neighbours 6 O at 1.92–2.16 Å
V ×1 at 0.6955 0.8885 0.3382; neighbours 6 O at 1.95–2.13 Å
Zn ×1 at 0.2626 0.1577 0.2607; neighbours 4 O at 1.96–2.15 Å
Zn ×1 at 0.2416 0.3265 0.7051; neighbours 5 O at 1.95–2.22 Å
Zn ×1 at 0.7706 0.6229 0.2612; neighbours 5 O at 1.92–2.31 Å
Zn ×1 at 0.5485 0.8009 0.6472; neighbours 4 O at 1.87–1.98 Å
O ×1 at 0.0257 0.5365 0.1100; neighbours 1 Zn at 1.92 Å, 3 V at 1.98–2.12 Å
O ×1 at 0.5935 0.5129 0.9032; neighbours 3 V at 1.87–2.01 Å
O ×1 at 0.1798 0.2827 0.0302; neighbours 4 V at 1.97–2.03 Å
O ×1 at 0.6877 0.0071 0.1576; neighbours 4 V at 2.07–2.35 Å, 1 Zn at 2.15 Å
O ×1 at 0.0967 0.0011 0.4016; neighbours 3 V at 1.95–2.15 Å, 1 Zn at 2.07 Å
O ×1 at 0.7758 0.2083 0.7675; neighbours 2 Zn at 1.95 Å, 2 V at 2.08–2.35 Å, 1 Mg at 2.23 Å
O ×1 at 0.2995 0.0392 0.9323; neighbours 3 V at 1.92–2.06 Å, 2 Mg at 2.03 Å
O ×1 at 0.0776 0.6903 0.7160; neighbours 2 Zn at 1.93 Å, 2 V at 2.02–2.05 Å
O ×1 at 0.3229 0.2470 0.5106; neighbours 4 V at 1.99–2.11 Å, 1 Zn at 2.22 Å
O ×1 at 0.8777 0.8094 0.9673; neighbours 3 V at 1.97–2.12 Å, 1 Mg at 2.17 Å
O ×1 at 0.2506 0.5118 0.3785; neighbours 3 V at 2.00–2.13 Å, 2 Zn at 2.07–2.21 Å
O ×1 at 0.2772 0.7816 0.2444; neighbours 3 V at 1.96–2.13 Å, 2 Zn at 2.01–2.31 Å
O ×1 at 0.7092 0.2870 0.2614; neighbours 2 Zn at 1.96–1.98 Å, 2 V at 2.04–2.07 Å
O ×1 at 0.6665 0.7280 0.4756; neighbours 1 Zn at 1.98 Å, 3 V at 2.00–2.11 Å
O ×1 at 0.4085 0.9838 0.6760; neighbours 1 Zn at 1.87 Å, 2 Mg at 2.05–2.07 Å, 2 V at 2.14 Å
O ×1 at 0.7103 0.4611 0.6042; neighbours 3 V at 2.00–2.10 Å, 2 Zn at 2.17 Å
Volume 299.3 Å³ per formula unit, formation energy −2.201 eV/atom

CaH18Br2O9
Space group P2_1/c (No. 14), 120 atoms in the conventional cell
Cell: a = 7.752 Å, b = 8.702 Å, c = 18.382 Å, β = 103.64 °
Ca ×4 at 0.1857 0.2618 0.6018; neighbours 8 O at 2.37–2.55 Å
H ×4 at 0.5395 0.1887 0.5658; neighbours 1 O at 0.98 Å
H ×4 at 0.4412 0.3037 0.5068; neighbours 1 O at 0.97 Å
H ×4 at 0.2449 0.9754 0.5169; neighbours 1 O at 0.98 Å
H ×4 at 0.2926 0.9465 0.6030; neighbours 1 O at 0.97 Å
H ×4 at 0.1192 0.2672 0.4303; neighbours 1 O at 0.97 Å
H ×4 at 0.9686 0.1655 0.4487; neighbours 1 O at 0.98 Å
H ×4 at 0.9713 0.1628 0.7080; neighbours 1 O at 0.98 Å
H ×4 at 0.0655 0.0105 0.6944; neighbours 1 O at 0.98 Å
H ×4 at 0.5223 0.1772 0.7112; neighbours 1 O at 0.97 Å
H ×4 at 0.3909 0.0660 0.7338; neighbours 1 O at 0.97 Å
H ×4 at 0.8276 0.4242 0.5431; neighbours 1 O at 0.97 Å
H ×4 at 0.8346 0.4022 0.6273; neighbours 1 O at 0.96 Å
H ×4 at 0.3436 0.5698 0.5839; neighbours 1 O at 0.97 Å
H ×4 at 0.1398 0.5999 0.5649; neighbours 1 O at 0.97 Å
H ×4 at 0.2313 0.5156 0.7210; neighbours 1 O at 0.97 Å
H ×4 at 0.2901 0.3621 0.7637; neighbours 1 O at 0.97 Å
H ×4 at 0.3367 0.0593 0.4145; neighbours 1 O at 0.97 Å
H ×4 at 0.1926 0.9330 0.3946; neighbours 1 O at 0.98 Å
Br ×4 at 0.2097 0.7888 0.7318
Br ×4 at 0.3710 0.3082 0.3728
O ×4 at 0.4508 0.2703 0.5578; neighbours 2 H at 0.97 Å, 1 Ca at 2.38 Å
O ×4 at 0.1985 0.9824 0.5622; neighbours 2 H at 0.97 Å, 1 Ca at 2.55 Å
O ×4 at 0.0431 0.2557 0.4650; neighbours 2 H at 0.97 Å, 1 Ca at 2.50 Å
O ×4 at 0.0140 0.1051 0.6702; neighbours 2 H at 0.98 Å, 1 Ca at 2.45 Å
O ×4 at 0.4167 0.1164 0.6907; neighbours 2 H at 0.97 Å, 1 Ca at 2.47 Å
O ×4 at 0.8941 0.3753 0.5885; neighbours 2 H at 0.96 Å, 1 Ca at 2.43 Å
O ×4 at 0.2296 0.5249 0.5598; neighbours 2 H at 0.97 Å, 1 Ca at 2.47 Å
O ×4 at 0.2419 0.4058 0.7147; neighbours 2 H at 0.97 Å, 1 Ca at 2.37 Å
O ×4 at 0.3017 0.9604 0.4313; neighbours 2 H at 0.97 Å
Volume 301.3 Å³ per formula unit, formation energy −1.259 eV/atom